# Mg5Si9 polymorphs (calculated, ±2 kcal/mol)

A) P1, 263.6 Å³ per formula unit, relative energy 14.3 kcal/mol
   Mg: 4 to 8 Si at 2.63–3.15 Å, 2 to 5 Mg at 3.04–3.45 Å
   Si: 1 to 4 Si at 2.35–2.66 Å, 1 to 6 Mg at 2.63–3.15 Å
B) P1, 263.4 Å³ per formula unit, relative energy 13.2 kcal/mol
   Mg: 4 to 7 Si at 2.54–3.15 Å, 2 to 5 Mg at 2.84–3.40 Å
   Si: 2 to 4 Si at 2.33–2.53 Å, 1 to 6 Mg at 2.54–3.15 Å
C) P1, 251.7 Å³ per formula unit, relative energy 10.6 kcal/mol
   Mg: 5 to 9 Si at 2.67–3.14 Å, 1 to 5 Mg at 2.96–3.52 Å
   Si: 2 to 4 Si at 2.37–2.52 Å, 2 to 5 Mg at 2.67–3.14 Å
D) P1, 267.2 Å³ per formula unit, relative energy 3.2 kcal/mol
   Mg: 5 to 8 Si at 2.60–3.15 Å, 2 to 5 Mg at 2.88–3.52 Å
   Si: 2 to 4 Si at 2.32–2.53 Å, 1 to 5 Mg at 2.60–3.15 Å
E) P1, 265.4 Å³ per formula unit, relative energy 5.3 kcal/mol
   Mg: 4 to 8 Si at 2.61–3.15 Å, 3 to 5 Mg at 2.96–3.52 Å
   Si: 2 to 4 Si at 2.32–2.46 Å, 1 to 5 Mg at 2.61–3.15 Å
F) P1, 262.1 Å³ per formula unit, relative energy 9.2 kcal/mol
   Mg: 5 to 9 Si at 2.61–3.13 Å, 0 to 4 Mg at 3.07–3.49 Å
   Si: 1 to 4 Si at 2.30–2.62 Å, 2 to 7 Mg at 2.61–3.13 Å
G) P1, 271.3 Å³ per formula unit, relative energy 0.0 kcal/mol
   Mg: 4 to 7 Si at 2.63–3.12 Å, 2 to 5 Mg at 2.96–3.52 Å
   Si: 1 to 4 Si at 2.33–2.57 Å, 0 to 6 Mg at 2.63–3.12 Å
H) P1, 256.5 Å³ per formula unit, relative energy 4.7 kcal/mol
   Mg: 4 to 8 Si at 2.63–3.12 Å, 3 to 5 Mg at 2.83–3.49 Å
   Si: 2 to 4 Si at 2.36–2.50 Å, 0 to 6 Mg at 2.63–3.12 Å

* * *

# Mg5Tm polymorphs (±4 kJ/mol)

1) C2/m, 144.2 Å³ per formula unit, relative energy 14.9 kJ/mol; a = 11.859 Å, b = 3.662 Å, c = 6.966 Å, β = 107.6 °
   Tm (0.500, 0.000, 0.500): 12 Mg at 3.20–3.68 Å, 2 Tm at 3.66 Å
   Mg (0.826, 0.000, 0.671): 7 Mg at 3.08–3.38 Å, 3 Tm at 3.24–3.68 Å
   Mg (0.671, 0.500, 0.843): 7 Mg at 3.03–3.38 Å, 2 Tm at 3.20 Å
   Mg (0.500, 0.000, 0.000): 8 Mg at 3.16 Å, 2 Tm at 3.48 Å

2) Cmmm, 143.8 Å³ per formula unit, relative energy 0.0 kJ/mol; a = 4.499 Å, b = 13.485 Å, c = 4.741 Å
   Tm (0.000, 0.000, 0.000): 12 Mg at 3.25–3.27 Å, 4 Tm at 4.50–4.74 Å
   Mg (0.000, 0.166, 0.500): 10 Mg at 3.18–3.27 Å, 2 Tm at 3.26 Å
   Mg (0.500, 0.000, 0.500): 8 Mg at 3.18–3.33 Å, 4 Tm at 3.27 Å
   Mg (0.500, 0.174, 0.000): 10 Mg at 3.05–3.33 Å, 2 Tm at 3.25 Å

3) P-6m2, 145.1 Å³ per formula unit, relative energy 24.7 kJ/mol; a = 3.259 Å, c = 15.775 Å
   Tm (0.333, 0.667, 0.500): 6 Tm at 3.26 Å, 6 Mg at 3.34 Å
   Mg (0.667, 0.333, 0.675): 9 Mg at 3.18–3.26 Å, 3 Tm at 3.34 Å
   Mg (0.333, 0.667, 0.838): 12 Mg at 3.17–3.26 Å
   Mg (0.667, 0.333, 0.000): 12 Mg at 3.17–3.26 Å

* * *

# Mg5Y polymorphs (±7 meV/atom)

A) R32, 149.0 Å³ per formula unit, energy above the lowest 62 meV/atom; a = 5.595 Å, c = 16.492 Å
   Y (0.333, 0.667, 0.167): 12 Mg at 3.23–3.32 Å
   Mg (0.667, 0.996, 0.333): 10 Mg at 3.21–3.37 Å, 2 Y at 3.32 Å
   Mg (0.667, 0.333, 0.170): 3 Y at 3.23 Å, 9 Mg at 3.23–3.37 Å

B) Cmmm, 145.7 Å³ per formula unit, energy above the lowest 0 meV/atom; a = 4.586 Å, b = 13.313 Å, c = 4.775 Å
   Y (0.500, 0.000, 0.000): 12 Mg at 3.26–3.31 Å, 2 Y at 4.59 Å
   Mg (0.500, 0.833, 0.500): 10 Mg at 3.18–3.31 Å, 2 Y at 3.26 Å
   Mg (0.000, 0.000, 0.500): 8 Mg at 3.19–3.34 Å, 4 Y at 3.31 Å
   Mg (0.000, 0.175, 0.000): 10 Mg at 3.03–3.34 Å, 2 Y at 3.27 Å

C) P-62m, 146.0 Å³ per formula unit, energy above the lowest 32 meV/atom; a = 5.744 Å, c = 5.110 Å
   Y (0.000, 0.000, 0.500): 12 Mg at 3.32 Å
   Mg (0.000, 0.630, 0.000): 8 Mg at 3.14 Å, 2 Y at 3.32 Å
   Mg (0.667, 0.333, 0.500): 9 Mg at 3.14–3.32 Å, 3 Y at 3.32 Å

D) C2/m, 146.5 Å³ per formula unit, energy above the lowest 32 meV/atom; a = 11.708 Å, b = 3.784 Å, c = 6.949 Å, β = 107.9 °
   Y (0.500, 0.000, 0.500): 12 Mg at 3.22–3.63 Å, 2 Y at 3.78 Å
   Mg (0.826, 0.000, 0.671): 7 Mg at 3.09–3.37 Å, 3 Y at 3.26–3.63 Å
   Mg (0.827, 0.000, 0.157): 7 Mg at 3.03–3.37 Å, 2 Y at 3.22 Å
   Mg (0.500, 0.000, 0.000): 8 Mg at 3.17–3.20 Å, 2 Y at 3.47 Å